## Coordination of Pr by Br alone, 44 crystal sites (calculated)

neighbours  share
1           2%
2           2%
3           5%
4           18%
5           23%
6           32%
7           7%
8           9%
9           2%

* * *

## Lowest-energy products of mixtures of solids, 0 K

PrBr3 + DyBr3: no products of lower energy found
EuCl2 + 2 K = Eu + 2 KCl   -0.50 ± 0.1 eV